Crystal structures (calculated, ±0.07 eV per atom)

### TlMgNbBr4O
Space group Cm (No. 8), 16 atoms in the conventional cell
Cell: a = 13.923 Å, b = 3.894 Å, c = 7.776 Å, β = 104.51 °
Mg ×2 at 0.1712 0.0000 0.5779; neighbours 1 O at 2.04 Å, 5 Br at 2.56–2.69 Å
Nb ×2 at 0.4913 0.0000 0.4872; neighbours 2 O at 1.99 Å, 4 Br at 2.60–2.84 Å
Tl ×2 at 0.4836 0.5000 0.0138; neighbours 8 Br at 3.15–3.70 Å
Br ×2 at 0.1485 0.5000 0.8018; neighbours 2 Mg at 2.68 Å, 1 Nb at 2.84 Å, 2 Tl at 3.70 Å
Br ×2 at 0.3609 0.0000 0.6823; neighbours 1 Mg at 2.56 Å, 1 Nb at 2.64 Å, 2 Tl at 3.34 Å
Br ×2 at 0.3567 0.0000 0.1866; neighbours 1 Nb at 2.60 Å, 2 Tl at 3.15 Å
Br ×2 at 0.1515 0.5000 0.3321; neighbours 2 Mg at 2.69 Å, 1 Nb at 2.79 Å, 2 Tl at 3.53 Å
O ×2 at 0.0201 0.0000 0.5101; neighbours 2 Nb at 1.99 Å, 1 Mg at 2.04 Å
Volume 204.1 Å³ per formula unit, formation energy −11.19 eV per formula unit

---

### Sr4Mn2Bi4Nb4O23
Space group P-1 (No. 2), 37 atoms in the conventional cell
Cell: a = 5.501 Å, b = 5.508 Å, c = 16.284 Å, α = 99.28 °, β = 90.70 °, γ = 90.79 °
Sr ×2 at 0.2418 0.3174 0.1144; neighbours 11 O at 2.55–3.28 Å
Sr ×2 at 0.7578 0.8007 0.1153; neighbours 11 O at 2.46–2.98 Å
Mn ×2 at 0.7526 0.2517 0.0002; neighbours 5 O at 1.89–1.96 Å
Nb ×2 at 0.2478 0.6247 0.7518; neighbours 6 O at 1.85–2.14 Å
Nb ×2 at 0.7445 0.1233 0.7533; neighbours 6 O at 1.87–2.10 Å
Bi ×2 at 0.2247 0.5076 0.4187; neighbours 6 O at 2.17–2.63 Å
Bi ×2 at 0.7382 0.9504 0.4262; neighbours 5 O at 2.20–2.68 Å
O ×2 at 0.1932 0.5228 0.6390; neighbours 1 Nb at 1.85 Å, 2 Bi at 2.47–2.68 Å
O ×2 at 0.7685 0.1371 0.6398; neighbours 1 Nb at 1.87 Å, 1 Bi at 2.31 Å
O ×2 at 0.9990 0.6154 0.2167; neighbours 2 Nb at 2.00 Å, 2 Sr at 2.46–2.55 Å
O ×2 at 0.5505 0.0839 0.2558; neighbours 2 Nb at 1.96 Å, 2 Sr at 2.82–3.28 Å
O ×2 at 0.9590 0.8637 0.7622; neighbours 2 Nb at 1.89–2.07 Å, 2 Sr at 2.63–2.91 Å
O ×2 at 0.5093 0.4169 0.7669; neighbours 2 Nb at 1.89–2.07 Å, 2 Sr at 2.59–2.84 Å
O ×2 at 0.2807 0.7382 0.8836; neighbours 1 Mn at 1.89 Å, 1 Nb at 2.14 Å, 4 Sr at 2.55–2.98 Å
O ×2 at 0.7048 0.1550 0.8830; neighbours 1 Mn at 1.91 Å, 1 Nb at 2.10 Å, 4 Sr at 2.56–2.96 Å
O ×2 at 0.9998 0.7552 0.5021; neighbours 4 Bi at 2.17–2.42 Å
O ×2 at 0.5072 0.2440 0.4997; neighbours 4 Bi at 2.20–2.63 Å
O ×1 at 0.0000 0.5000 0.0000; neighbours 2 Mn at 1.92 Å, 4 Sr at 2.61–2.68 Å
O ×1 at 0.5000 0.5000 0.0000; neighbours 2 Mn at 1.96 Å, 4 Sr at 2.67 Å
O ×1 at 0.0000 0.0000 0.0000; neighbours 2 Mn at 1.96 Å, 4 Sr at 2.67 Å
Volume 486.8 Å³ per formula unit, formation energy −91.56 eV per formula unit

---

### Zr5Ni4Al
Space group P-4n2 (No. 118), 20 atoms in the conventional cell
Cell: a = 7.162 Å, c = 6.612 Å
Zr ×4 at 0.8178 0.3178 0.2500; neighbours 6 Ni at 2.66–2.69 Å, 2 Al at 3.10 Å, 9 Zr at 3.10–3.93 Å
Zr ×4 at 0.3428 0.1572 0.2500; neighbours 6 Ni at 2.63–2.77 Å, 9 Zr at 3.17–3.93 Å, 2 Al at 3.17 Å
Zr ×2 at 0.5000 0.5000 0.0000; neighbours 4 Ni at 2.82 Å, 8 Zr at 3.10–3.17 Å, 2 Al at 3.31 Å
Al ×2 at 0.5000 0.5000 0.5000; neighbours 4 Ni at 2.84 Å, 10 Zr at 3.10–3.31 Å
Ni ×8 at 0.6248 0.1271 0.9683; neighbours 2 Ni at 2.55–2.89 Å, 7 Zr at 2.63–2.82 Å, 1 Al at 2.84 Å
Volume 169.6 Å³ per formula unit, formation energy −4.28 eV per formula unit

---

### Co2OF3
Space group C2 (No. 5), 48 atoms in the conventional cell
Cell: a = 18.573 Å, b = 6.135 Å, c = 4.637 Å, β = 92.48 °
Co ×4 at 0.8776 0.7347 0.0073; neighbours 2 O at 1.76–2.00 Å, 4 F at 2.01–2.08 Å
Co ×4 at 0.8739 0.2535 0.9928; neighbours 4 F at 2.02–2.09 Å, 2 O at 2.03 Å
Co ×2 at 0.0000 0.5065 0.5000; neighbours 2 O at 2.02 Å, 4 F at 2.03 Å
Co ×4 at 0.7598 0.9963 0.5382; neighbours 1 O at 1.74 Å, 5 F at 2.01–2.03 Å
Co ×2 at 0.0000 0.0051 0.5000; neighbours 6 F at 1.95–2.03 Å
O ×4 at 0.6730 0.4845 0.1904; neighbours 3 Co at 1.74–2.03 Å
O ×4 at 0.9211 0.5157 0.1874; neighbours 3 Co at 1.76–2.03 Å
F ×4 at 0.7956 0.7478 0.2973; neighbours 3 Co at 2.02–2.08 Å
F ×4 at 0.5501 0.7547 0.3048; neighbours 3 Co at 2.02–2.04 Å
F ×4 at 0.7996 0.2478 0.3108; neighbours 3 Co at 2.02–2.06 Å
F ×4 at 0.5505 0.2565 0.3041; neighbours 3 Co at 2.01–2.03 Å
F ×4 at 0.9238 0.9977 0.1982; neighbours 3 Co at 1.95–2.04 Å
F ×4 at 0.6815 0.0050 0.2248; neighbours 3 Co at 2.01–2.09 Å
Volume 66.0 Å³ per formula unit, formation energy −11.42 eV per formula unit

---

### PaFe2Ga
Space group Fm-3m (No. 225), 16 atoms in the conventional cell
Cell: a = 6.263 Å
Pa ×4 at 0.5000 0.5000 0.5000; neighbours 8 Fe at 2.71 Å, 6 Ga at 3.13 Å, 12 Pa at 4.43 Å
Ga ×4 at 0.5000 0.0000 0.5000; neighbours 8 Fe at 2.71 Å, 6 Pa at 3.13 Å
Fe ×8 at 0.2500 0.2500 0.7500; neighbours 4 Ga at 2.71 Å, 4 Pa at 2.71 Å, 6 Fe at 3.13 Å
Volume 61.4 Å³ per formula unit, formation energy −0.75 eV per formula unit
Same arrangement of atoms: HfCo2Zn, YbRh2Sn, TbTmRh2

---

### Sc2Re3Si4
Space group P4_12_12 (No. 92), 36 atoms in the conventional cell
Cell: a = 6.594 Å, c = 12.323 Å
Sc ×8 at 0.5061 0.1555 0.0304; neighbours 7 Si at 2.70–2.90 Å, 8 Re at 2.92–3.72 Å, 3 Sc at 3.35–3.41 Å
Re ×4 at 0.1690 0.1690 0.5000; neighbours 6 Si at 2.51–2.60 Å, 4 Re at 3.00 Å, 4 Sc at 3.05–3.13 Å
Re ×8 at 0.5192 0.3156 0.6344; neighbours 6 Si at 2.40–2.58 Å, 6 Sc at 2.92–3.72 Å, 3 Re at 3.00–3.24 Å
Si ×8 at 0.5269 0.2243 0.4380; neighbours 5 Re at 2.49–2.60 Å, 1 Si at 2.54 Å, 3 Sc at 2.70–2.77 Å
Si ×8 at 0.1230 0.8050 0.4300; neighbours 4 Re at 2.40–2.57 Å, 1 Si at 2.54 Å, 4 Sc at 2.70–2.90 Å
Volume 133.9 Å³ per formula unit, formation energy −5.45 eV per formula unit

---

### Al2SiO5
Space group Pm (No. 6), 64 atoms in the conventional cell
Cell: a = 11.007 Å, b = 5.631 Å, c = 11.019 Å, β = 92.71 °
Al ×2 at 0.9956 0.7522 0.9985; neighbours 6 O at 1.84–1.97 Å
Al ×2 at 0.5143 0.7519 0.5055; neighbours 6 O at 1.83–2.00 Å
Al ×2 at 0.0093 0.7496 0.4932; neighbours 6 O at 1.82–1.98 Å
Al ×1 at 0.2649 0.0000 0.5658; neighbours 4 O at 1.73–1.80 Å
Al ×1 at 0.9437 0.0000 0.7374; neighbours 4 O at 1.72–1.82 Å
Al ×1 at 0.4225 0.0000 0.2497; neighbours 4 O at 1.73–1.78 Å
Al ×2 at 0.4953 0.2567 0.0048; neighbours 6 O at 1.82–1.99 Å
Al ×1 at 0.5674 0.5000 0.7619; neighbours 4 O at 1.69–1.83 Å
Al ×1 at 0.2369 0.5000 0.9382; neighbours 4 O at 1.70–1.80 Å
Al ×1 at 0.9238 0.5000 0.2492; neighbours 4 O at 1.71–1.80 Å
Al ×1 at 0.7502 0.5000 0.4303; neighbours 4 O at 1.71–1.82 Å
Al ×1 at 0.7467 0.5000 0.9446; neighbours 4 O at 1.69–1.78 Å
Si ×1 at 0.2442 0.0000 0.0561; neighbours 4 O at 1.60–1.67 Å
Si ×1 at 0.7606 0.0000 0.5520; neighbours 4 O at 1.59–1.64 Å
Si ×1 at 0.4517 0.0000 0.7531; neighbours 4 O at 1.60–1.66 Å
Si ×1 at 0.9479 0.0000 0.2433; neighbours 4 O at 1.61–1.64 Å
Si ×1 at 0.7552 0.0000 0.0609; neighbours 4 O at 1.63 Å
Si ×1 at 0.2693 0.5000 0.4463; neighbours 4 O at 1.62–1.65 Å
Si ×1 at 0.0544 0.5000 0.7500; neighbours 4 O at 1.59–1.66 Å
Si ×1 at 0.4463 0.5000 0.2592; neighbours 4 O at 1.61–1.65 Å
O ×2 at 0.1726 0.7612 0.0034; neighbours 1 Si at 1.65 Å, 2 Al at 1.80–1.95 Å
O ×2 at 0.6873 0.7651 0.4983; neighbours 1 Si at 1.64 Å, 2 Al at 1.82–1.91 Å
O ×2 at 0.5000 0.7647 0.8283; neighbours 1 Si at 1.64 Å, 2 Al at 1.83–1.95 Å
O ×2 at 0.9901 0.7641 0.3167; neighbours 1 Si at 1.61 Å, 2 Al at 1.80–1.95 Å
O ×1 at 0.9884 0.0000 0.8891; neighbours 3 Al at 1.72–1.84 Å
O ×1 at 0.3822 0.0000 0.9996; neighbours 1 Si at 1.67 Å, 2 Al at 1.91 Å
O ×1 at 0.4884 0.0000 0.3957; neighbours 3 Al at 1.73–1.86 Å
O ×1 at 0.7902 0.0000 0.6945; neighbours 1 Si at 1.59 Å, 1 Al at 1.73 Å
O ×1 at 0.8952 0.0000 0.4945; neighbours 1 Si at 1.64 Å, 2 Al at 1.89 Å
O ×1 at 0.2695 0.0000 0.2004; neighbours 1 Si at 1.60 Å, 1 Al at 1.74 Å
O ×1 at 0.3091 0.0000 0.7189; neighbours 1 Si at 1.60 Å, 1 Al at 1.73 Å
O ×1 at 0.5166 0.0000 0.6204; neighbours 1 Si at 1.66 Å, 2 Al at 1.88 Å
O ×1 at 0.0080 0.0000 0.1119; neighbours 1 Si at 1.62 Å, 2 Al at 1.87 Å
O ×1 at 0.8024 0.0000 0.2041; neighbours 2 Si at 1.64 Å
O ×1 at 0.1172 0.0000 0.5044; neighbours 3 Al at 1.73–1.84 Å
O ×1 at 0.6089 0.0000 0.0322; neighbours 1 Si at 1.63 Å, 2 Al at 1.93 Å
O ×2 at 0.3329 0.2624 0.5051; neighbours 1 Si at 1.63 Å, 2 Al at 1.80–2.00 Å
O ×2 at 0.0123 0.2623 0.6732; neighbours 1 Si at 1.64 Å, 2 Al at 1.82–1.98 Å
O ×2 at 0.8167 0.2343 0.0008; neighbours 1 Si at 1.64 Å, 2 Al at 1.78–1.97 Å
O ×2 at 0.4770 0.2647 0.1832; neighbours 1 Si at 1.61 Å, 2 Al at 1.78–1.99 Å
O ×1 at 0.7193 0.5000 0.7927; neighbours 2 Al at 1.69 Å
O ×1 at 0.3846 0.5000 0.9910; neighbours 3 Al at 1.70–1.83 Å
O ×1 at 0.5198 0.5000 0.6103; neighbours 3 Al at 1.73–1.83 Å
O ×1 at 0.1966 0.5000 0.7845; neighbours 1 Si at 1.59 Å, 1 Al at 1.73 Å
O ×1 at 0.1271 0.5000 0.4782; neighbours 1 Si at 1.62 Å, 2 Al at 1.92 Å
O ×1 at 0.9036 0.5000 0.4894; neighbours 3 Al at 1.78–1.82 Å
O ×1 at 0.9896 0.5000 0.8830; neighbours 1 Si at 1.66 Å, 2 Al at 1.91 Å
O ×1 at 0.3055 0.5000 0.3031; neighbours 2 Si at 1.65 Å
O ×1 at 0.9862 0.5000 0.1052; neighbours 3 Al at 1.76–1.85 Å
O ×1 at 0.7724 0.5000 0.2776; neighbours 2 Al at 1.71 Å
O ×1 at 0.5225 0.5000 0.3897; neighbours 1 Si at 1.63 Å, 2 Al at 1.91 Å
O ×1 at 0.6043 0.5000 0.0090; neighbours 3 Al at 1.75–1.82 Å
Volume 85.3 Å³ per formula unit, formation energy −26.57 eV per formula unit

---

### Ca2TiTa2O8
Space group C2/c (No. 15), 52 atoms in the conventional cell
Cell: a = 18.654 Å, b = 6.305 Å, c = 5.424 Å, β = 90.80 °
Ca ×8 at 0.7922 0.6786 0.2541; neighbours 8 O at 2.20–2.95 Å
Ta ×8 at 0.6121 0.6466 0.2634; neighbours 6 O at 1.87–2.23 Å
Ti ×4 at 0.5000 0.1219 0.2500; neighbours 6 O at 2.12–2.22 Å
O ×8 at 0.5699 0.6269 0.5992; neighbours 2 Ta at 2.00–2.09 Å, 1 Ti at 2.22 Å, 1 Ca at 2.95 Å
O ×8 at 0.5575 0.8479 0.0890; neighbours 1 Ta at 1.87 Å, 2 Ti at 2.12–2.22 Å
O ×8 at 0.6821 0.5569 0.0011; neighbours 2 Ta at 2.03–2.23 Å, 4 Ca at 2.22–2.88 Å
O ×8 at 0.6846 0.1524 0.8440; neighbours 1 Ta at 1.90 Å, 3 Ca at 2.20–2.33 Å
Volume 159.5 Å³ per formula unit, formation energy −40.25 eV per formula unit


Polymorphs of TlBr (±1.3 kJ/mol)

a) Pm-3m, 60.2 Å³ per formula unit, energy above the lowest 0.0 kJ/mol; a = 3.918 Å
   Tl (0.000, 0.000, 0.000): 8 Br at 3.39 Å
   Br (0.500, 0.500, 0.500): 8 Tl at 3.39 Å
b) Cmcm, 64.6 Å³ per formula unit, energy above the lowest 1.1 kJ/mol; a = 4.319 Å, b = 12.135 Å, c = 4.931 Å
   Tl (0.500, 0.890, 0.250): 7 Br at 3.08–3.69 Å
   Br (0.000, 0.864, 0.750): 7 Tl at 3.08–3.69 Å
c) Fm-3m, 71.4 Å³ per formula unit, energy above the lowest 3.8 kJ/mol; a = 6.586 Å
   Tl (0.000, 0.000, 0.000): 6 Br at 3.29 Å
   Br (0.000, 0.500, 0.000): 6 Tl at 3.29 Å


Reaction energies between solids at 0 K

3 TlBr + PbBr2 ⟶ Tl3PbBr5   -0.14 ± 0.07 eV
Re2O7 + Li2O ⟶ 2 LiReO4   -3.01 ± 0.2 eV
Nb2O5 + 4 SeO2 ⟶ Nb2Se4O13   -0.38 ± 0.6 eV
AlCl3 + RbCl ⟶ RbAlCl4   -0.73 ± 0.04 eV
2 SiO2 + SrO ⟶ SrSi2O5   -0.49 ± 0.13 eV
V2O5 + 2 SeO2 ⟶ V2Se2O9   -0.46 ± 0.4 eV


Cs2TlTBr6, T = Cu, Ag and Au, space group Fm-3m (No. 225) (±0.03 eV per atom)

compound	a (Å)	T–Br distance (Å)	energy of formation (eV per formula unit)
Cs2TlCuBr6	10.725	2.61	-11.93
Cs2TlAgBr6	10.968	2.77	-11.92
Cs2TlAuBr6	10.951	2.69	-10.68


Crystal structure (±3 kJ/mol per atom)

### Na2TlCPO7
Space group P2_1/m (No. 11), 24 atoms in the conventional cell
Cell: a = 5.169 Å, b = 6.809 Å, c = 9.109 Å, β = 90.43 °
Na ×4 at 0.7688 0.5026 0.2100
Tl ×2 at 0.2266 0.2500 0.3734
P ×2 at 0.2778 0.7500 0.4161
C ×2 at 0.2737 0.2500 0.0782
O ×2 at 0.6768 0.7500 0.0555
O ×2 at 0.0442 0.2500 0.1319
O ×2 at 0.4650 0.2500 0.1765
O ×4 at 0.1728 0.9308 0.3367
O ×2 at 0.8043 0.2500 0.4210
O ×2 at 0.5802 0.7500 0.4145
Volume 160.3 Å³ per formula unit, formation energy −2244 kJ/mol


L3TlC, L = Sc, Y and La, space group Pm-3m (No. 221) (±1.2 kcal/mol per atom)

compound  a (Å)  volume per formula unit (Å³)  formation energy (kcal/mol)
Sc3TlC    4.511  91.8                          -91
Y3TlC     4.873  115.7                         -78
La3TlC    5.207  141.2                         -42


Polymorphs of TlC4NS4 (±1.5 kcal/mol)

a) P-1, 205.0 Å³ per formula unit, energy above the lowest 38.5 kcal/mol; a = 6.042 Å, b = 7.572 Å, c = 9.760 Å, α = 72.5 °, β = 78.7 °, γ = 76.4 °
   Tl: 1 N at 2.93 Å, 5 S at 3.07–3.39 Å
   C: 1 to 2 C at 1.22–1.40 Å, 0 to 1 N at 1.30–1.48 Å, 0 to 1 S at 1.66 Å
   S: 0 to 1 C at 1.66 Å, 1 to 2 S at 2.03–2.12 Å, 0 to 3 Tl at 3.07–3.39 Å
   N: 2 C at 1.30–1.48 Å, 1 Tl at 2.93 Å

b) P-1, 190.4 Å³ per formula unit, energy above the lowest 58.1 kcal/mol; a = 5.421 Å, b = 7.259 Å, c = 10.552 Å, α = 70.1 °, β = 80.5 °, γ = 78.7 °
   Tl: 1 C at 2.37 Å, 8 S at 2.78–3.60 Å
   C: 0 to 2 C at 1.22–1.38 Å, 0 to 1 N at 1.18–1.30 Å, 0 to 1 S at 1.60 Å, 0 to 1 Tl at 2.37 Å
   S: 0 to 1 C at 1.60 Å, 1 to 3 Tl at 2.78–3.60 Å, 0 to 2 S at 2.02–2.09 Å
   N: 2 C at 1.18–1.30 Å

c) P-1, 189.6 Å³ per formula unit, energy above the lowest 0.0 kcal/mol; a = 5.459 Å, b = 5.720 Å, c = 12.471 Å, α = 97.9 °, β = 94.0 °, γ = 99.2 °
   Tl: 7 S at 2.67–3.59 Å
   C: 0 to 2 C at 1.35–1.47 Å, 0 to 1 N at 1.30–1.37 Å, 0 to 2 S at 1.73–1.75 Å
   S: 0 to 2 C at 1.73–1.75 Å, 0 to 1 S at 2.04 Å, 0 to 3 Tl at 2.67–3.59 Å
   N: 2 C at 1.30–1.37 Å


Polymorphs of TlC (±1.3 kJ/mol)

1) Pm-3m, 32.1 Å³ per formula unit, energy above the lowest 107.8 kJ/mol; a = 3.178 Å
   Tl (0.500, 0.500, 0.500): 6 Tl at 3.18 Å
   C (0.000, 0.000, 0.000): no near neighbours

2) P4/mmm, 34.4 Å³ per formula unit, energy above the lowest 76.6 kJ/mol; a = 3.396 Å, c = 2.984 Å
   Tl (0.500, 0.500, 0.000): 4 C at 2.40 Å, 6 Tl at 2.98–3.40 Å
   C (0.000, 0.000, 0.000): 4 Tl at 2.40 Å

3) P6_3mc, 36.1 Å³ per formula unit, energy above the lowest 0.0 kJ/mol; a = 3.659 Å, c = 6.231 Å
   Tl (0.667, 0.333, 0.867): 4 C at 2.24–2.29 Å
   C (0.667, 0.333, 0.508): 4 Tl at 2.24–2.29 Å


Polymorphs of Tl4Ca3O9 (±2 kcal/mol)

A) P2_1/c, 219.2 Å³ per formula unit, relative energy 0.3 kcal/mol
   Ca: 6 to 8 O at 2.21–3.02 Å
   Tl: 6 O at 2.07–2.43 Å
   O: 1 to 4 Tl at 2.07–2.43 Å, 1 to 3 Ca at 2.21–3.02 Å
B) Cm, 219.6 Å³ per formula unit, relative energy 0.0 kcal/mol
   Ca: 6 to 8 O at 2.24–2.93 Å
   Tl: 6 O at 2.07–2.40 Å
   O: 1 to 4 Tl at 2.07–2.40 Å, 2 to 4 Ca at 2.24–2.93 Å


Crystal structure (±0.03 eV per atom)

### TlCa3O5
Space group Cmcm (No. 63), 36 atoms in the conventional cell
Cell: a = 3.301 Å, b = 11.320 Å, c = 13.471 Å
Ca ×8; neighbours 6 O at 2.28–2.38 Å
Ca ×4; neighbours 8 O at 2.38–3.02 Å
Tl ×4; neighbours 6 O at 2.16–2.40 Å
O ×8; neighbours 1 Tl at 2.16 Å, 4 Ca at 2.35–2.45 Å
O ×8; neighbours 4 Ca at 2.35–3.02 Å, 2 Tl at 2.40 Å
O ×4; neighbours 4 Ca at 2.28–2.38 Å
Volume 125.8 Å³ per formula unit, formation energy −20.44 eV per formula unit